## Crystal structures (calculated, ±0.05 eV per atom)

### ZnH4PNO4
Space group P6_3 (No. 173), 88 atoms in the conventional cell
Cell: a = 10.664 Å, c = 8.658 Å
Zn ×6 at 0.8220 0.6749 0.9530
Zn ×2 at 0.6667 0.3333 0.5746
P ×6 at 0.8190 0.6734 0.5724
P ×2 at 0.6667 0.3333 0.9670
H ×6 at 0.9305 0.8986 0.2946
H ×6 at 0.5875 0.5788 0.1910
H ×6 at 0.5730 0.5479 0.7687
H ×6 at 0.5883 0.4953 0.3549
H ×6 at 0.5339 0.4036 0.1849
H ×2 at 0.0000 0.0000 0.6343
N ×6 at 0.5338 0.4832 0.2527
N ×2 at 0.0000 0.0000 0.7519
O ×6 at 0.8174 0.7923 0.4737
O ×6 at 0.7725 0.6813 0.7381
O ×6 at 0.9734 0.6976 0.5729
O ×6 at 0.7131 0.5242 0.5030
O ×6 at 0.7710 0.4854 0.0312
O ×2 at 0.6667 0.3333 0.7934
Volume 106.6 Å³ per formula unit, formation energy -16.68 eV per formula unit

### ZnH12P3NO13
Space group P-1 (No. 2), 60 atoms in the conventional cell
Cell: a = 7.287 Å, b = 8.625 Å, c = 10.300 Å, α = 71.27 °, β = 75.52 °, γ = 68.60 °
Zn ×1 at 0.0000 0.0000 0.0000
Zn ×1 at 0.5000 0.5000 0.5000
P ×2 at 0.6997 0.7759 0.0675
P ×2 at 0.1335 0.1177 0.2239
P ×2 at 0.9239 0.4728 0.2429
H ×2 at 0.1951 0.6620 0.0624
H ×2 at 0.3337 0.7714 0.0430
H ×2 at 0.5716 0.2184 0.4133
H ×2 at 0.3775 0.8448 0.4362
H ×2 at 0.3852 0.6773 0.2619
H ×2 at 0.2677 0.5429 0.3074
H ×2 at 0.4849 0.1108 0.2820
H ×2 at 0.6595 0.1788 0.1914
H ×2 at 0.8079 0.9011 0.3432
H ×2 at 0.0213 0.7543 0.3883
H ×2 at 0.1661 0.1752 0.4900
H ×2 at 0.8137 0.6980 0.4210
N ×2 at 0.8699 0.7930 0.4168
O ×2 at 0.4866 0.7976 0.1243
O ×2 at 0.7993 0.8745 0.1050
O ×2 at 0.2809 0.1910 0.0957
O ×2 at 0.8258 0.5760 0.1045
O ×2 at 0.2363 0.0577 0.3472
O ×2 at 0.0583 0.9998 0.1896
O ×2 at 0.9453 0.2839 0.2387
O ×2 at 0.7757 0.5153 0.3653
O ×2 at 0.1222 0.4942 0.2253
O ×2 at 0.7675 0.2384 0.9993
O ×2 at 0.5395 0.2513 0.5015
O ×2 at 0.3246 0.6048 0.3433
O ×2 at 0.6071 0.1289 0.2858
Volume 282.1 Å³ per formula unit, formation energy -47.17 eV per formula unit

### Zn5H22P6N2O22
Space group P-1 (No. 2), 57 atoms in the conventional cell
Cell: a = 7.210 Å, b = 9.626 Å, c = 10.206 Å, α = 64.16 °, β = 86.09 °, γ = 71.51 °
Zn ×1 at 0.5000 0.0000 0.5000
Zn ×2 at 0.3528 0.3554 0.9768
Zn ×2 at 0.3323 0.7045 0.3396
P ×2 at 0.2328 0.0652 0.2045
P ×2 at 0.2484 0.5812 0.1326
P ×2 at 0.2326 0.5024 0.6526
H ×2 at 0.0985 0.0646 0.8057
H ×2 at 0.0730 0.1741 0.2319
H ×2 at 0.0579 0.5051 0.6006
H ×2 at 0.0607 0.6534 0.0619
H ×2 at 0.2473 0.0891 0.9107
H ×2 at 0.3388 0.0393 0.7752
H ×2 at 0.2545 0.3093 0.3892
H ×2 at 0.3220 0.2587 0.5464
H ×2 at 0.3009 0.7887 0.6065
H ×2 at 0.2735 0.9050 0.9238
H ×2 at 0.5584 0.2365 0.2738
N ×2 at 0.2384 0.0270 0.8520
O ×2 at 0.2838 0.1564 0.0483
O ×2 at 0.2793 0.2182 0.4851
O ×2 at 0.4022 0.0048 0.3159
O ×2 at 0.2329 0.5682 0.2864
O ×2 at 0.1989 0.5113 0.7977
O ×2 at 0.3289 0.4106 0.1404
O ×2 at 0.1658 0.9254 0.2145
O ×2 at 0.3833 0.3412 0.6678
O ×2 at 0.2831 0.6514 0.5422
O ×2 at 0.3643 0.6941 0.0411
O ×2 at 0.3454 0.8491 0.6472
Volume 602.6 Å³ per formula unit, formation energy -83.91 eV per formula unit

### Zn4H7P3N2O12
Space group P-1 (No. 2), 56 atoms in the conventional cell
Cell: a = 5.168 Å, b = 7.959 Å, c = 15.838 Å, α = 94.11 °, β = 92.92 °, γ = 108.45 °
Zn ×2 at 0.2177 0.3339 0.0392
Zn ×2 at 0.6181 0.1350 0.1296
Zn ×2 at 0.1779 0.5057 0.3916
Zn ×2 at 0.9117 0.0754 0.3852
P ×2 at 0.6319 0.2582 0.9372
P ×2 at 0.1817 0.2588 0.2261
P ×2 at 0.7859 0.7028 0.4488
H ×2 at 0.5441 0.1934 0.4353
H ×2 at 0.4849 0.1339 0.3331
H ×2 at 0.3980 0.9828 0.4013
H ×2 at 0.9819 0.5930 0.2151
H ×2 at 0.7325 0.6025 0.2729
H ×2 at 0.6949 0.6170 0.1682
H ×2 at 0.9160 0.7866 0.2301
N ×2 at 0.5439 0.0972 0.3893
N ×2 at 0.8324 0.6512 0.2214
O ×2 at 0.4899 0.2060 0.0212
O ×2 at 0.5675 0.4271 0.9158
O ×2 at 0.9377 0.2924 0.9501
O ×2 at 0.5018 0.1154 0.8651
O ×2 at 0.0194 0.2358 0.1375
O ×2 at 0.0363 0.0975 0.2723
O ×2 at 0.1821 0.4342 0.2725
O ×2 at 0.4749 0.2665 0.2117
O ×2 at 0.8481 0.7054 0.5465
O ×2 at 0.9886 0.8700 0.4199
O ×2 at 0.4925 0.7043 0.4328
O ×2 at 0.8229 0.5372 0.4035
Volume 307.3 Å³ per formula unit, formation energy -48.52 eV per formula unit